# Crystal structures of CoN6Cl2O2 (computed, from a machine-learned potential, ±7 meV/atom)

1) P-1, 177.5 Å³ per formula unit, relative energy 696 meV/atom
   Co: 1 N at 1.73 Å, 4 Cl at 2.26–2.42 Å
   N: 0 to 2 O at 1.21–1.23 Å, 1 to 3 N at 1.34–1.46 Å, 0 to 1 Co at 1.73 Å
   Cl: 2 Co at 2.26–2.42 Å
   O: 1 N at 1.21–1.23 Å
2) P-1, 217.2 Å³ per formula unit, relative energy 0 meV/atom
   Co: 1 N at 1.74 Å, 3 Cl at 2.08–2.30 Å
   N: 0 to 2 O at 1.22 Å, 1 N at 1.10–1.34 Å, 0 to 1 Co at 1.74 Å
   Cl: 1 to 2 Co at 2.08–2.30 Å
   O: 1 N at 1.22 Å
3) P-1, 162.6 Å³ per formula unit, relative energy 621 meV/atom
   Co: 5 N at 1.87–1.98 Å, 2 Cl at 2.25 Å
   N: 0 to 2 O at 1.20 Å, 1 to 2 N at 1.38–1.49 Å, 0 to 1 Co at 1.87–1.98 Å, 0 to 1 Cl at 1.66 Å
   Cl: 0 to 1 N at 1.66 Å, 0 to 2 Co at 2.25 Å
   O: 1 N at 1.20 Å